## Relaxed crystal structures (computed, from a machine-learned potential, ±3 kJ/mol per atom)

### Eu5P3O13
Space group P2_1/m (No. 11), 42 atoms in the conventional cell
Cell: a = 9.603 Å, b = 7.166 Å, c = 9.641 Å, β = 119.68 °
Eu ×4 at 0.1591 0.9995 0.3245; neighbours 9 O at 2.54–2.96 Å
Eu ×2 at 0.7362 0.7500 0.0186; neighbours 7 O at 2.38–2.70 Å
Eu ×2 at 0.4954 0.7500 0.2424; neighbours 7 O at 2.05–2.60 Å
Eu ×2 at 0.2756 0.7500 0.7617; neighbours 9 O at 2.38–3.24 Å
P ×2 at 0.5258 0.7500 0.6284; neighbours 4 O at 1.53–1.54 Å
P ×2 at 0.8683 0.7500 0.4054; neighbours 4 O at 1.53 Å
P ×2 at 0.1001 0.7500 0.9667; neighbours 4 O at 1.54 Å
O ×2 at 0.9729 0.7500 0.3264; neighbours 1 P at 1.53 Å, 3 Eu at 2.54–2.70 Å
O ×2 at 0.1914 0.7500 0.1513; neighbours 1 P at 1.55 Å, 3 Eu at 2.57–2.60 Å
O ×2 at 0.3459 0.7500 0.5094; neighbours 1 P at 1.53 Å, 3 Eu at 2.54–2.83 Å
O ×2 at 0.4931 0.7500 0.0288; neighbours 3 Eu at 2.05–2.38 Å
O ×2 at 0.6217 0.7500 0.5390; neighbours 1 P at 1.54 Å, 3 Eu at 2.49–2.58 Å
O ×2 at 0.9709 0.7500 0.5879; neighbours 1 P at 1.53 Å, 3 Eu at 2.55 Å
O ×2 at 0.9169 0.7500 0.8957; neighbours 1 P at 1.54 Å, 3 Eu at 2.54–2.59 Å
O ×4 at 0.5735 0.9242 0.7368; neighbours 1 P at 1.54 Å, 4 Eu at 2.46–3.24 Å
O ×4 at 0.7565 0.9217 0.3539; neighbours 1 P at 1.54 Å, 3 Eu at 2.51–2.85 Å
O ×4 at 0.1440 0.9253 0.9047; neighbours 1 P at 1.54 Å, 3 Eu at 2.54–2.70 Å
Volume 288.2 Å³ per formula unit, formation energy −6608 kJ/mol

### PdEu4O7
Space group P-1 (No. 2), 24 atoms in the conventional cell
Cell: a = 6.792 Å, b = 7.120 Å, c = 7.781 Å, α = 68.93 °, β = 71.65 °, γ = 84.16 °
Eu ×2 at 0.7910 0.3738 0.2142; neighbours 6 O at 2.28–2.46 Å
Eu ×2 at 0.3647 0.1425 0.1446; neighbours 7 O at 2.24–2.55 Å
Eu ×2 at 0.2088 0.6053 0.2686; neighbours 7 O at 2.30–2.61 Å
Eu ×2 at 0.3348 0.1731 0.6202; neighbours 7 O at 2.26–2.60 Å
Pd ×1 at 0.0000 0.0000 0.0000; neighbours 4 O at 2.01–2.04 Å
Pd ×1 at 0.0000 0.0000 0.5000; neighbours 4 O at 2.02 Å
O ×2 at 0.7021 0.0716 0.5065; neighbours 1 Pd at 2.02 Å, 4 Eu at 2.36–2.51 Å
O ×2 at 0.1507 0.4115 0.0975; neighbours 4 Eu at 2.28–2.36 Å
O ×2 at 0.5087 0.7912 0.1749; neighbours 4 Eu at 2.24–2.55 Å
O ×2 at 0.4381 0.3437 0.2981; neighbours 4 Eu at 2.26–2.34 Å
O ×2 at 0.0548 0.9298 0.2585; neighbours 2 Pd at 2.03 Å, 3 Eu at 2.42–2.60 Å
O ×2 at 0.7376 0.1449 0.0841; neighbours 1 Pd at 2.01 Å, 4 Eu at 2.31–2.61 Å
O ×2 at 0.1561 0.4619 0.6006; neighbours 4 Eu at 2.26–2.39 Å
Volume 166.6 Å³ per formula unit, formation energy −3449 kJ/mol

### PdEuO3
Space group Pm (No. 6), 5 atoms in the conventional cell
Cell: a = 4.014 Å, b = 3.908 Å, c = 4.115 Å, β = 93.79 °
Eu ×1 at 0.9387 0.5000 0.1074; neighbours 9 O at 2.32–3.22 Å
Pd ×1 at 0.5068 0.0000 0.5014; neighbours 6 O at 1.97–2.10 Å
O ×1 at 0.5583 0.0000 0.9981; neighbours 2 Pd at 2.04–2.10 Å, 4 Eu at 2.50–3.22 Å
O ×1 at 0.4896 0.5000 0.4328; neighbours 2 Pd at 1.97 Å, 3 Eu at 2.32–3.21 Å
O ×1 at 0.0066 0.0000 0.4604; neighbours 2 Pd at 2.00–2.02 Å, 2 Eu at 2.44 Å
Volume 64.4 Å³ per formula unit, formation energy −806 kJ/mol